## Relaxed crystal structures (calculated, ±3 kJ/mol per atom)

Na10Zn3Sn5P12O48
Space group P1 (No. 1), 234 atoms in the conventional cell
Cell: a = 8.784 Å, b = 15.171 Å, c = 21.698 Å, α = 90.07 °, β = 90.02 °, γ = 90.03 °
Na: neighbours 6 to 10 O at 2.25–3.04 Å
Zn: neighbours 6 O at 1.95–2.34 Å
Sn: neighbours 6 O at 1.97–2.09 Å
P: neighbours 4 O at 1.48–1.58 Å
O: neighbours 1 P at 1.48–1.58 Å, 0 to 1 Sn at 1.97–2.09 Å, 0 to 1 Zn at 1.95–2.34 Å, 0 to 3 Na at 2.25–3.04 Å
Volume 963.8 Å³ per formula unit, formation energy -18054 kJ/mol

NaSrPO4
Space group Pnma (No. 62), 28 atoms in the conventional cell
Cell: a = 7.016 Å, b = 5.401 Å, c = 9.664 Å
Na ×4 at 0.1682 0.2500 0.4425; neighbours 8 O at 2.39–3.04 Å
Sr ×4 at 0.4962 0.2500 0.6993; neighbours 9 O at 2.49–2.96 Å
P ×4 at 0.2267 0.2500 0.0796; neighbours 4 O at 1.53–1.55 Å
O ×8 at 0.2971 0.4837 0.1537; neighbours 1 P at 1.53 Å, 2 Sr at 2.49–2.55 Å, 2 Na at 2.51–3.04 Å
O ×4 at 0.0079 0.2500 0.0743; neighbours 1 P at 1.54 Å, 1 Na at 2.39 Å, 3 Sr at 2.65–2.96 Å
O ×4 at 0.8093 0.2500 0.5690; neighbours 1 P at 1.55 Å, 2 Sr at 2.53–2.59 Å, 3 Na at 2.71–2.80 Å
Volume 91.6 Å³ per formula unit, formation energy -2014 kJ/mol

Na2SrVP2O9
Space group Pnma (No. 62), 60 atoms in the conventional cell
Cell: a = 10.590 Å, b = 6.595 Å, c = 10.215 Å
Na ×8 at 0.7854 0.9976 0.3656; neighbours 7 O at 2.26–2.66 Å
Sr ×4 at 0.9430 0.7500 0.0989; neighbours 8 O at 2.39–2.84 Å
V ×4 at 0.5280 0.2500 0.1883; neighbours 6 O at 1.61–2.21 Å
P ×4 at 0.0877 0.7500 0.3685; neighbours 4 O at 1.53–1.57 Å
P ×4 at 0.3156 0.2500 0.4169; neighbours 4 O at 1.52–1.54 Å
O ×4 at 0.0993 0.7500 0.5175; neighbours 1 P at 1.53 Å, 1 V at 2.21 Å, 2 Na at 2.39 Å
O ×4 at 0.8291 0.7500 0.5662; neighbours 1 P at 1.54 Å, 1 V at 1.96 Å, 2 Na at 2.66 Å
O ×4 at 0.2834 0.2500 0.8003; neighbours 1 P at 1.53 Å, 2 Na at 2.46 Å, 1 Sr at 2.61 Å
O ×8 at 0.6309 0.9343 0.5130; neighbours 1 P at 1.52 Å, 1 Na at 2.26 Å, 2 Sr at 2.39–2.60 Å
O ×4 at 0.6481 0.7500 0.7289; neighbours 1 P at 1.54 Å, 1 V at 2.05 Å, 2 Na at 2.28 Å
O ×8 at 0.0084 0.9359 0.3198; neighbours 1 P at 1.57 Å, 1 V at 2.08 Å, 1 Na at 2.44 Å, 1 Sr at 2.66 Å
O ×4 at 0.6033 0.2500 0.3255; neighbours 1 V at 1.61 Å, 2 Na at 2.58 Å, 1 Sr at 2.84 Å
Volume 178.4 Å³ per formula unit, formation energy -4046 kJ/mol

NaZnTa3P6O24
Space group P3 (No. 143), 105 atoms in the conventional cell
Cell: a = 8.647 Å, c = 22.149 Å
Na ×1 at 0.0000 0.0000 0.9901; neighbours 6 O at 2.23–2.84 Å
Na ×1 at 0.6667 0.3333 0.8406; neighbours 6 O at 2.30–2.78 Å
Na ×1 at 0.6667 0.3333 0.3399; neighbours 6 O at 2.28–2.58 Å
Ta ×1 at 0.0000 0.0000 0.3645; neighbours 6 O at 1.90–2.03 Å
Ta ×1 at 0.0000 0.0000 0.6479; neighbours 6 O at 1.94 Å
Ta ×1 at 0.0000 0.0000 0.1439; neighbours 6 O at 1.90–1.99 Å
Ta ×1 at 0.6667 0.3333 0.6856; neighbours 6 O at 1.93–1.97 Å
Ta ×1 at 0.6667 0.3333 0.1863; neighbours 6 O at 1.90–2.04 Å
Ta ×1 at 0.3333 0.6667 0.0197; neighbours 6 O at 1.88–2.05 Å
Ta ×1 at 0.3333 0.6667 0.5254; neighbours 6 O at 1.90–2.01 Å
Ta ×1 at 0.3333 0.6667 0.3077; neighbours 6 O at 1.92–1.98 Å
Ta ×1 at 0.3333 0.6667 0.8117; neighbours 6 O at 1.92–1.99 Å
Zn ×1 at 0.0000 0.0000 0.8583; neighbours 6 O at 2.06–2.09 Å
Zn ×1 at 0.6667 0.3333 0.9729; neighbours 6 O at 2.04–2.09 Å
Zn ×1 at 0.6667 0.3333 0.4783; neighbours 6 O at 2.01–2.14 Å
P ×3 at 0.2891 0.0076 0.2528; neighbours 4 O at 1.52 Å
P ×3 at 0.2883 0.2836 0.7540; neighbours 4 O at 1.47–1.56 Å
P ×3 at 0.9458 0.3239 0.5785; neighbours 4 O at 1.48–1.56 Å
P ×3 at 0.9532 0.6181 0.0811; neighbours 4 O at 1.46–1.59 Å
P ×3 at 0.6274 0.6666 0.9165; neighbours 4 O at 1.48–1.59 Å
P ×3 at 0.6139 0.9561 0.4151; neighbours 4 O at 1.48–1.56 Å
O ×3 at 0.1974 0.0250 0.3089; neighbours 1 P at 1.52 Å, 1 Ta at 2.03 Å
O ×3 at 0.2214 0.1729 0.8088; neighbours 1 P at 1.47 Å, 1 Zn at 2.06 Å
O ×3 at 0.8023 0.9715 0.6977; neighbours 1 P at 1.55 Å, 1 Ta at 1.94 Å
O ×3 at 0.8083 0.8231 0.1973; neighbours 1 P at 1.52 Å, 1 Ta at 1.99 Å
O ×3 at 0.8652 0.3672 0.6333; neighbours 1 P at 1.54 Å, 1 Ta at 1.97 Å
O ×3 at 0.8627 0.5070 0.1407; neighbours 1 P at 1.59 Å, 1 Ta at 1.90 Å
O ×3 at 0.4526 0.2862 0.0289; neighbours 1 P at 1.46 Å, 1 Zn at 2.09 Å
O ×3 at 0.4430 0.1618 0.5227; neighbours 1 P at 1.48 Å, 1 Zn at 2.01 Å
O ×3 at 0.5183 0.6706 0.9738; neighbours 1 P at 1.59 Å, 1 Ta at 1.88 Å
O ×3 at 0.5255 0.8393 0.4697; neighbours 1 P at 1.51 Å, 1 Ta at 2.01 Å
O ×3 at 0.1509 0.6658 0.3575; neighbours 1 P at 1.56 Å, 1 Ta at 1.92 Å
O ×3 at 0.1527 0.4834 0.8614; neighbours 1 P at 1.56 Å, 1 Ta at 1.92 Å
O ×3 at 0.0256 0.8282 0.4099; neighbours 1 P at 1.56 Å, 1 Ta at 1.90 Å
O ×3 at 0.0319 0.1975 0.9196; neighbours 1 P at 1.48 Å, 1 Zn at 2.09 Å, 1 Na at 2.23 Å
O ×3 at 0.9787 0.1718 0.5964; neighbours 1 P at 1.53 Å, 1 Ta at 1.95 Å
O ×3 at 0.9843 0.8092 0.0963; neighbours 1 P at 1.57 Å, 1 Ta at 1.90 Å, 1 Na at 2.84 Å
O ×3 at 0.6924 0.1668 0.7369; neighbours 1 P at 1.56 Å, 1 Ta at 1.93 Å, 1 Na at 2.78 Å
O ×3 at 0.7024 0.5270 0.2467; neighbours 1 P at 1.53 Å, 1 Ta at 2.04 Å, 1 Na at 2.58 Å
O ×3 at 0.6236 0.4926 0.9153; neighbours 1 P at 1.49 Å, 1 Zn at 2.04 Å, 1 Na at 2.30 Å
O ×3 at 0.6236 0.1313 0.4135; neighbours 1 P at 1.48 Å, 1 Zn at 2.14 Å, 1 Na at 2.28 Å
O ×3 at 0.3634 0.4995 0.0781; neighbours 1 P at 1.51 Å, 1 Ta at 2.05 Å
O ×3 at 0.3565 0.8647 0.5705; neighbours 1 P at 1.56 Å, 1 Ta at 1.90 Å
O ×3 at 0.3155 0.8459 0.2572; neighbours 1 P at 1.53 Å, 1 Ta at 1.98 Å
O ×3 at 0.3175 0.4731 0.7589; neighbours 1 P at 1.53 Å, 1 Ta at 1.99 Å
Volume 478.0 Å³ per formula unit, formation energy -9037 kJ/mol